Crystal structures of CsLiMg14O15 (calculated, ±20 kJ/mol)

a) Pmm2, 313.5 Å³ per formula unit, relative energy 75.4 kJ/mol; a = 4.315 Å, b = 8.646 Å, c = 8.404 Å
   Cs: 13 O at 2.35–3.94 Å
   Li: 6 O at 1.96–2.42 Å
   Mg: 4 to 6 O at 1.87–2.33 Å
   O: 4 to 6 Mg at 1.87–2.33 Å, 0 to 2 Li at 1.96–2.42 Å, 0 to 2 Cs at 2.35–3.94 Å
b) Pmm2, 351.0 Å³ per formula unit, relative energy 0.0 kJ/mol; a = 4.124 Å, b = 8.107 Å, c = 10.498 Å
   Cs: 10 O at 2.60–3.85 Å
   Li: 4 O at 1.97–2.08 Å
   Mg: 3 to 6 O at 1.87–2.37 Å
   O: 3 to 6 Mg at 1.87–2.37 Å, 0 to 2 Cs at 2.60–3.85 Å, 0 to 2 Li at 1.97–2.08 Å

---

Crystal structures of CsLiMg6O7 (±7 meV/atom)

A) P4mm, 168.4 Å³ per formula unit, relative energy 410 meV/atom
   Cs: 13 O at 2.41–3.93 Å
   Li: 5 O at 1.77–2.31 Å
   Mg: 4 to 6 O at 1.87–2.28 Å
   O: 0 to 2 Li at 1.77–2.31 Å, 4 to 6 Mg at 1.87–2.28 Å, 0 to 4 Cs at 2.41–3.93 Å

B) P4mm, 195.7 Å³ per formula unit, relative energy 354 meV/atom
   Cs: 6 O at 2.82–4.04 Å
   Li: 5 O at 1.89–2.05 Å
   Mg: 4 to 5 O at 1.97–2.14 Å
   O: 0 to 2 Li at 1.89–2.05 Å, 3 to 5 Mg at 1.97–2.14 Å, 0 to 2 Cs at 2.82–4.04 Å

C) P4mm, 168.4 Å³ per formula unit, relative energy 477 meV/atom
   Cs: 13 O at 2.37–3.95 Å
   Li: 6 O at 2.11–2.30 Å
   Mg: 4 to 6 O at 1.86–2.45 Å
   O: 2 to 6 Mg at 1.86–2.45 Å, 0 to 2 Li at 2.11–2.30 Å, 0 to 4 Cs at 2.37–3.95 Å

D) P1, 193.8 Å³ per formula unit, relative energy 0 meV/atom
   Cs: 6 O at 2.71–3.73 Å
   Li: 4 O at 1.93–2.25 Å
   Mg: 4 to 6 O at 1.93–2.28 Å
   O: 2 to 5 Mg at 1.93–2.28 Å, 0 to 4 Cs at 2.71–3.73 Å, 0 to 2 Li at 1.93–2.25 Å